Crystal structures (computed, from a machine-learned potential, ±0.05 eV per atom)

### RbK2MoBr6
Space group Fm-3m (No. 225), 40 atoms in the conventional cell
Cell: a = 11.377 Å
K ×8 at 0.7500 0.7500 0.2500; neighbours 12 Br at 4.03 Å
Rb ×4 at 0.0000 0.5000 0.5000; neighbours 6 Br at 3.12 Å
Mo ×4 at 0.5000 0.0000 0.0000; neighbours 6 Br at 2.57 Å
Br ×24 at 0.7259 0.0000 0.0000; neighbours 1 Mo at 2.57 Å, 1 Rb at 3.12 Å, 4 K at 4.03 Å
Volume 368.2 Å³ per formula unit, formation energy -13.70 eV per formula unit

---

### MnPO7
Space group Pbca (No. 61), 72 atoms in the conventional cell
Cell: a = 9.837 Å, b = 9.912 Å, c = 9.906 Å
Mn ×8 at 0.2452 0.7720 0.5744; neighbours 5 O at 1.61–1.99 Å
P ×8 at 0.0471 0.7855 0.8293; neighbours 4 O at 1.50–1.63 Å
O ×8 at 0.1405 0.7118 0.7359; neighbours 1 P at 1.50 Å, 1 Mn at 1.99 Å
O ×8 at 0.3114 0.4753 0.7487; neighbours 2 O at 1.33–1.49 Å
O ×8 at 0.0894 0.7811 0.9774; neighbours 1 P at 1.53 Å, 1 Mn at 1.88 Å
O ×8 at 0.2065 0.5452 0.1172; neighbours 1 O at 1.33 Å, 1 Mn at 1.90 Å
O ×8 at 0.3321 0.6945 0.9405; neighbours 1 Mn at 1.61 Å
O ×8 at 0.3979 0.7481 0.6842; neighbours 1 P at 1.52 Å, 1 Mn at 1.87 Å
O ×8 at 0.4553 0.4430 0.7810; neighbours 1 O at 1.49 Å, 1 P at 1.63 Å
Volume 120.7 Å³ per formula unit, formation energy -10.89 eV per formula unit

---

### Cs2Nb3Cl7O5
Space group C2/c (No. 15), 68 atoms in the conventional cell
Cell: a = 17.054 Å, b = 8.920 Å, c = 11.051 Å, β = 109.52 °
Cs ×8 at 0.7987 0.9545 0.6458; neighbours 10 Cl at 3.32–3.87 Å
Nb ×8 at 0.5027 0.7107 0.9759; neighbours 3 O at 1.77–2.00 Å, 3 Cl at 2.40–2.68 Å
Nb ×4 at 0.0000 0.4693 0.2500; neighbours 4 O at 1.82–2.16 Å, 2 Cl at 2.39 Å
Cl ×8 at 0.8529 0.2089 0.8830; neighbours 1 Nb at 2.41 Å, 3 Cs at 3.32–3.63 Å
Cl ×8 at 0.6515 0.7172 0.0387; neighbours 1 Nb at 2.40 Å, 3 Cs at 3.40–3.78 Å
Cl ×8 at 0.8524 0.4342 0.1749; neighbours 1 Nb at 2.39 Å, 3 Cs at 3.57–3.87 Å
Cl ×4 at 0.0000 0.0967 0.7500; neighbours 2 Nb at 2.68 Å, 2 Cs at 3.48 Å
O ×8 at 0.5007 0.7853 0.1229; neighbours 2 Nb at 1.77–2.16 Å
O ×8 at 0.5004 0.8994 0.8762; neighbours 2 Nb at 1.82–2.00 Å
O ×4 at 0.5000 0.5000 0.0000; neighbours 2 Nb at 1.90 Å
Volume 396.1 Å³ per formula unit, formation energy -38.97 eV per formula unit

---

### Mg2RhPt
Space group Fm-3m (No. 225), 16 atoms in the conventional cell
Cell: a = 6.180 Å
Mg ×8 at 0.7500 0.2500 0.2500; neighbours 4 Rh at 2.68 Å, 4 Pt at 2.68 Å, 6 Mg at 3.09 Å
Pt ×4 at 0.5000 0.0000 0.0000; neighbours 8 Mg at 2.68 Å, 6 Rh at 3.09 Å
Rh ×4 at 0.5000 0.5000 0.0000; neighbours 8 Mg at 2.68 Å, 6 Pt at 3.09 Å
Volume 59.0 Å³ per formula unit, formation energy -2.63 eV per formula unit

---

### Cu4In9Se16
Space group P1 (No. 1), 58 atoms in the conventional cell
Cell: a = 11.550 Å, b = 11.623 Å, c = 11.645 Å, α = 90.05 °, β = 91.97 °, γ = 90.16 °
In ×1 at 0.4928 0.5091 0.7615; neighbours 4 Se at 2.54–2.64 Å
In ×1 at 0.0023 0.4914 0.7545; neighbours 4 Se at 2.50–2.68 Å
In ×1 at 0.4860 0.0235 0.2246; neighbours 4 Se at 2.55–2.72 Å
In ×1 at 0.0024 0.7635 0.5165; neighbours 4 Se at 2.55–2.61 Å
In ×1 at 0.2394 0.4927 0.9952; neighbours 4 Se at 2.50–2.69 Å
In ×1 at 0.0075 0.2563 0.4776; neighbours 4 Se at 2.56–2.65 Å
In ×1 at 0.7734 0.5598 0.0223; neighbours 5 Se at 2.58–2.86 Å
In ×1 at 0.7723 0.0232 0.5139; neighbours 4 Se at 2.55–2.72 Å
In ×1 at 0.2312 0.0101 0.4776; neighbours 4 Se at 2.55–2.72 Å
In ×1 at 0.4796 0.7676 0.0040; neighbours 4 Se at 2.55–2.61 Å
In ×1 at 0.5138 0.2565 0.9916; neighbours 4 Se at 2.56–2.64 Å
In ×1 at 0.9726 0.5635 0.2172; neighbours 5 Se at 2.57–2.93 Å
In ×1 at 0.5347 0.0120 0.7772; neighbours 4 Se at 2.54–2.76 Å
In ×1 at 0.7462 0.4917 0.5114; neighbours 4 Se at 2.54–2.65 Å
In ×1 at 0.2354 0.5061 0.5006; neighbours 4 Se at 2.53–2.64 Å
In ×1 at 0.4988 0.7617 0.4985; neighbours 4 Se at 2.59 Å
In ×1 at 0.5007 0.1943 0.5176; neighbours 4 Se at 2.89–3.20 Å
In ×1 at 0.4780 0.4898 0.2515; neighbours 4 Se at 2.54–2.65 Å
Cu ×1 at 0.8769 0.0605 0.7958; neighbours 3 Se at 2.35–2.65 Å
Cu ×1 at 0.7313 0.7748 0.2645; neighbours 4 Se at 2.34–2.55 Å
Cu ×1 at 0.1746 0.0971 0.1878; neighbours 2 Se at 2.28–2.35 Å
Cu ×1 at 0.2466 0.8461 0.7563; neighbours 4 Se at 2.27–2.98 Å
Cu ×1 at 0.2470 0.7744 0.2415; neighbours 4 Se at 2.41–2.48 Å
Cu ×1 at 0.2577 0.2559 0.7401; neighbours 4 Se at 2.43–2.45 Å
Cu ×1 at 0.7538 0.7651 0.7543; neighbours 4 Se at 2.40–2.46 Å
Cu ×1 at 0.7502 0.2746 0.2449; neighbours 4 Se at 2.42–2.48 Å
Se ×1 at 0.3421 0.8992 0.1092; neighbours 1 Cu at 2.41 Å, 2 In at 2.55 Å
Se ×1 at 0.1452 0.6458 0.1103; neighbours 1 Cu at 2.41 Å, 2 In at 2.50–2.57 Å
Se ×1 at 0.6458 0.8648 0.8990; neighbours 1 Cu at 2.43 Å, 2 In at 2.54–2.57 Å
Se ×1 at 0.8829 0.8867 0.6492; neighbours 2 Cu at 2.42–2.65 Å, 2 In at 2.55 Å
Se ×1 at 0.3753 0.1313 0.8666; neighbours 1 Cu at 2.45 Å, 2 In at 2.56–2.57 Å
Se ×1 at 0.8708 0.1317 0.3526; neighbours 1 Cu at 2.48 Å, 2 In at 2.56 Å
Se ×1 at 0.8732 0.3867 0.1228; neighbours 1 Cu at 2.42 Å, 2 In at 2.58 Å
Se ×1 at 0.1257 0.3491 0.8706; neighbours 1 Cu at 2.45 Å, 2 In at 2.54 Å
Se ×1 at 0.1058 0.8712 0.3574; neighbours 1 Cu at 2.43 Å, 2 In at 2.55 Å
Se ×1 at 0.1272 0.1340 0.6226; neighbours 1 Cu at 2.45 Å, 2 In at 2.55–2.58 Å
Se ×1 at 0.6456 0.1325 0.1222; neighbours 1 Cu at 2.47 Å, 2 In at 2.56 Å
Se ×1 at 0.1020 0.8593 0.8828; neighbours 1 Cu at 2.27 Å, 1 Se at 2.38 Å
Se ×1 at 0.8882 0.6410 0.8545; neighbours 1 Cu at 2.40 Å, 2 In at 2.50–2.58 Å
Se ×1 at 0.3229 0.1411 0.3240; neighbours 1 Cu at 2.35 Å, 3 In at 2.60–3.06 Å
Se ×1 at 0.1396 0.6386 0.6453; neighbours 3 In at 2.56–2.68 Å, 1 Cu at 2.98 Å
Se ×1 at 0.5977 0.6393 0.1496; neighbours 3 In at 2.54–2.72 Å, 1 Cu at 2.55 Å
Se ×1 at 0.8734 0.3528 0.6299; neighbours 3 In at 2.56–2.65 Å
Se ×1 at 0.6427 0.4004 0.8828; neighbours 3 In at 2.54–2.86 Å
Se ×1 at 0.0548 0.0580 0.8995; neighbours 1 Cu at 2.35 Å, 2 Se at 2.36–2.38 Å
Se ×1 at 0.8682 0.7526 0.1228; neighbours 1 Cu at 2.34 Å, 2 In at 2.72 Å
Se ×1 at 0.0013 0.0693 0.0927; neighbours 1 Cu at 2.28 Å, 1 Se at 2.36 Å
Se ×1 at 0.6173 0.3658 0.3769; neighbours 1 Cu at 2.45 Å, 3 In at 2.58–2.93 Å
Se ×1 at 0.3582 0.6411 0.3688; neighbours 1 Cu at 2.48 Å, 3 In at 2.59–2.65 Å
Se ×1 at 0.3750 0.3793 0.6216; neighbours 1 Cu at 2.43 Å, 3 In at 2.57–2.89 Å
Se ×1 at 0.6280 0.6382 0.6360; neighbours 1 Cu at 2.46 Å, 3 In at 2.59–2.65 Å
Se ×1 at 0.3832 0.9026 0.6243; neighbours 1 Cu at 2.33 Å, 3 In at 2.60–2.76 Å
Se ×1 at 0.7049 0.1320 0.6990; neighbours 1 Cu at 2.40 Å, 3 In at 2.60–3.20 Å
Se ×1 at 0.8514 0.6421 0.3954; neighbours 3 In at 2.54–2.70 Å, 1 Cu at 2.55 Å
Se ×1 at 0.1154 0.3991 0.3488; neighbours 3 In at 2.53–2.93 Å
Se ×1 at 0.3586 0.3498 0.1247; neighbours 3 In at 2.56–2.64 Å
Se ×1 at 0.3516 0.6426 0.8627; neighbours 3 In at 2.57–2.69 Å, 1 Cu at 2.92 Å
Se ×1 at 0.6208 0.9014 0.3765; neighbours 1 Cu at 2.37 Å, 3 In at 2.60–2.72 Å
Volume 781.2 Å³ per formula unit, formation energy -13.83 eV per formula unit

---

### LiVF4
Space group P1 (No. 1), 48 atoms in the conventional cell
Cell: a = 7.268 Å, b = 7.387 Å, c = 10.086 Å, α = 89.96 °, β = 89.19 °, γ = 89.97 °
Li ×1 at 0.5534 0.7471 0.7337; neighbours 4 F at 1.88–2.00 Å
Li ×1 at 0.5012 0.9477 0.2293; neighbours 4 F at 1.87–2.03 Å
Li ×1 at 0.4260 0.1624 0.7286; neighbours 5 F at 1.95–2.05 Å
Li ×1 at 0.4828 0.5155 0.2227; neighbours 5 F at 1.88–2.15 Å
Li ×1 at 0.0149 0.0160 0.7777; neighbours 5 F at 1.90–2.13 Å
Li ×1 at 0.0753 0.6627 0.2719; neighbours 5 F at 1.95–2.07 Å
Li ×1 at 0.9888 0.4508 0.7699; neighbours 5 F at 1.88–2.28 Å
Li ×1 at 0.9548 0.2472 0.2671; neighbours 4 F at 1.87–1.98 Å
V ×1 at 0.7752 0.5123 0.5018; neighbours 6 F at 1.86–2.04 Å
V ×1 at 0.7489 0.2578 0.9960; neighbours 6 F at 1.85–2.06 Å
V ×1 at 0.7476 0.7579 0.0051; neighbours 6 F at 1.85–2.06 Å
V ×1 at 0.7286 0.0126 0.4969; neighbours 6 F at 1.85–2.04 Å
V ×1 at 0.2263 0.0026 0.5020; neighbours 6 F at 1.83–2.03 Å
V ×1 at 0.2374 0.7358 1.0000; neighbours 6 F at 1.84–2.02 Å
V ×1 at 0.2588 0.2360 0.9984; neighbours 6 F at 1.84–2.02 Å
V ×1 at 0.2781 0.5028 0.4999; neighbours 6 F at 1.84–2.03 Å
F ×1 at 0.4890 0.7722 0.9259; neighbours 2 V at 1.98–2.06 Å, 1 Li at 2.00 Å
F ×1 at 0.4723 0.9622 0.4256; neighbours 2 V at 1.96–2.04 Å, 1 Li at 1.99 Å
F ×1 at 0.5080 0.2186 0.9108; neighbours 2 V at 1.98–2.01 Å, 1 Li at 1.98 Å
F ×1 at 0.5325 0.5373 0.4240; neighbours 2 V at 1.95–2.01 Å, 1 Li at 2.07 Å
F ×1 at 0.6570 0.3507 0.1534; neighbours 1 V at 1.85 Å, 1 Li at 1.88 Å
F ×1 at 0.7382 0.5829 0.6771; neighbours 1 V at 1.86 Å, 2 Li at 1.89–2.28 Å
F ×1 at 0.6088 0.9790 0.6626; neighbours 1 V at 1.89 Å, 2 Li at 1.90–2.00 Å
F ×1 at 0.6340 0.7233 0.1722; neighbours 1 V at 1.88 Å, 2 Li at 1.95–2.00 Å
F ×1 at 0.7597 0.5140 0.9422; neighbours 2 V at 1.91–1.97 Å
F ×1 at 0.7022 0.2698 0.5394; neighbours 2 V at 1.90–1.96 Å
F ×1 at 0.8016 0.7697 0.4601; neighbours 2 V at 1.91–1.96 Å
F ×1 at 0.7370 0.0139 0.0582; neighbours 2 V at 1.91–1.97 Å
F ×1 at 0.8621 0.2231 0.8287; neighbours 1 V at 1.88 Å, 2 Li at 1.95–2.00 Å
F ×1 at 0.8932 0.4796 0.3355; neighbours 1 V at 1.89 Å, 2 Li at 1.90–1.99 Å
F ×1 at 0.7697 0.0851 0.3229; neighbours 1 V at 1.85 Å, 1 Li at 1.88 Å
F ×1 at 0.8373 0.8503 0.8467; neighbours 1 V at 1.85 Å, 1 Li at 1.90 Å
F ×1 at 0.9890 0.7183 0.0887; neighbours 2 V at 1.98–2.01 Å, 1 Li at 2.00 Å
F ×1 at 0.0314 0.4608 0.5727; neighbours 2 V at 1.95–2.04 Å, 1 Li at 2.01 Å
F ×1 at 0.9706 0.0366 0.5764; neighbours 2 V at 1.95–2.01 Å, 1 Li at 2.07 Å
F ×1 at 0.0079 0.2721 0.0746; neighbours 1 Li at 1.98 Å, 2 V at 1.99–2.06 Å
F ×1 at 0.1268 0.6286 0.8576; neighbours 1 V at 1.84 Å, 1 Li at 1.88 Å
F ×1 at 0.1311 0.1073 0.3528; neighbours 1 V at 1.83 Å, 1 Li at 1.87 Å
F ×1 at 0.2425 0.4655 0.3164; neighbours 1 V at 1.89 Å, 2 Li at 1.95–2.01 Å
F ×1 at 0.2029 0.2794 0.8184; neighbours 1 V at 1.89 Å, 2 Li at 2.04–2.07 Å
F ×1 at 0.1763 0.9838 0.9508; neighbours 2 V at 1.95–2.02 Å, 1 Li at 2.13 Å
F ×1 at 0.1784 0.7511 0.4513; neighbours 2 V at 1.96–2.03 Å, 1 Li at 2.07 Å
F ×1 at 0.3262 0.2508 0.5504; neighbours 2 V at 1.96–2.03 Å, 1 Li at 2.05 Å
F ×1 at 0.3190 0.4836 0.0482; neighbours 2 V at 1.95–2.02 Å, 1 Li at 2.15 Å
F ×1 at 0.2932 0.7790 0.1806; neighbours 1 V at 1.90 Å, 2 Li at 2.01 Å
F ×1 at 0.2599 0.9653 0.6854; neighbours 1 V at 1.89 Å, 2 Li at 1.95–2.03 Å
F ×1 at 0.3754 0.6067 0.6486; neighbours 1 V at 1.84 Å, 1 Li at 1.88 Å
F ×1 at 0.3688 0.1276 0.1408; neighbours 1 V at 1.84 Å, 1 Li at 1.87 Å
Volume 67.7 Å³ per formula unit, formation energy -18.81 eV per formula unit

---

### Fe2Se3O12
Space group P2_1/c (No. 14), 68 atoms in the conventional cell
Cell: a = 8.494 Å, b = 8.875 Å, c = 14.436 Å, β = 124.65 °
Fe ×4 at 0.3697 0.4676 0.6174; neighbours 6 O at 1.95–2.01 Å
Fe ×4 at 0.1321 0.0317 0.3840; neighbours 6 O at 1.96–2.06 Å
Se ×4 at 0.9550 0.2528 0.4929; neighbours 4 O at 1.62 Å
Se ×4 at 0.2449 0.3750 0.3476; neighbours 4 O at 1.62 Å
Se ×4 at 0.5328 0.1193 0.6436; neighbours 4 O at 1.62–1.64 Å
O ×4 at 0.9959 0.1218 0.5833; neighbours 1 Se at 1.63 Å, 1 Fe at 1.96 Å
O ×4 at 0.9549 0.1872 0.3869; neighbours 1 Se at 1.64 Å, 1 Fe at 2.06 Å
O ×4 at 0.7484 0.3297 0.4462; neighbours 1 Se at 1.63 Å, 1 Fe at 2.01 Å
O ×4 at 0.1220 0.3778 0.5633; neighbours 1 Se at 1.62 Å, 1 Fe at 1.95 Å
O ×4 at 0.0496 0.4764 0.2802; neighbours 1 Se at 1.63 Å, 1 Fe at 2.02 Å
O ×4 at 0.3841 0.4211 0.3085; neighbours 1 Se at 1.62 Å, 1 Fe at 1.99 Å
O ×4 at 0.3565 0.4020 0.4824; neighbours 1 Se at 1.63 Å, 1 Fe at 1.98 Å
O ×4 at 0.2028 0.1950 0.3221; neighbours 1 Se at 1.63 Å, 1 Fe at 1.97 Å
O ×4 at 0.6201 0.9963 0.7444; neighbours 1 Se at 1.62 Å, 1 Fe at 1.96 Å
O ×4 at 0.3096 0.0767 0.5465; neighbours 1 Se at 1.64 Å, 1 Fe at 1.98 Å
O ×4 at 0.6641 0.1133 0.5936; neighbours 1 Se at 1.64 Å, 1 Fe at 2.03 Å
O ×4 at 0.5373 0.2858 0.6921; neighbours 1 Se at 1.63 Å, 1 Fe at 2.01 Å
Volume 223.8 Å³ per formula unit, formation energy -17.56 eV per formula unit

---

### Ag3SbS3
Space group P1 (No. 1), 14 atoms in the conventional cell
Cell: a = 4.879 Å, b = 5.236 Å, c = 12.498 Å, α = 93.37 °, β = 95.45 °, γ = 100.92 °
Ag ×1 at 0.2229 0.3552 0.0532; neighbours 1 S at 2.54 Å, 2 Sb at 2.79–2.98 Å
Ag ×1 at 0.2656 0.8424 0.9659; neighbours 1 S at 2.74 Å, 2 Sb at 2.89–2.98 Å
Ag ×1 at 0.6056 0.0821 0.3744; neighbours 4 S at 2.48–2.67 Å
Ag ×1 at 0.4098 0.2966 0.5805; neighbours 5 S at 2.50–2.71 Å
Ag ×1 at 0.1564 0.5027 0.3681; neighbours 4 S at 2.52–2.70 Å
Ag ×1 at 0.9463 0.8416 0.5591; neighbours 5 S at 2.47–2.84 Å
Sb ×1 at 0.7633 0.6556 0.0656; neighbours 1 S at 2.47 Å, 4 Ag at 2.79–2.98 Å
Sb ×1 at 0.7612 0.1202 0.9097; neighbours 2 S at 2.59–2.63 Å
S ×1 at 0.9078 0.3316 0.5362; neighbours 6 Ag at 2.50–2.64 Å
S ×1 at 0.4295 0.7952 0.5297; neighbours 6 Ag at 2.47–2.71 Å
S ×1 at 0.2404 0.1558 0.2340; neighbours 1 S at 2.11 Å, 3 Ag at 2.48–2.54 Å
S ×1 at 0.5762 0.4601 0.7898; neighbours 1 S at 2.07 Å, 1 Sb at 2.63 Å, 1 Ag at 2.70 Å
S ×1 at 0.9152 0.8386 0.2530; neighbours 1 S at 2.11 Å, 1 Sb at 2.47 Å, 2 Ag at 2.67–2.70 Å
S ×1 at 0.9010 0.7729 0.7809; neighbours 1 S at 2.07 Å, 1 Sb at 2.59 Å, 2 Ag at 2.74–2.84 Å
Volume 155.6 Å³ per formula unit, formation energy 0.49 eV per formula unit


Crystal structures (±5 kJ/mol per atom)

Mg3Os
Space group I4/mmm (No. 139), 8 atoms in the conventional cell
Cell: a = 4.020 Å, c = 8.390 Å
Mg ×2 at 0.5000 0.5000 0.0000; neighbours 4 Os at 2.84 Å, 8 Mg at 2.91 Å
Mg ×4 at 0.0000 0.5000 0.2500; neighbours 8 Mg at 2.84–2.91 Å, 4 Os at 2.91 Å
Os ×2 at 0.5000 0.5000 0.5000; neighbours 12 Mg at 2.84–2.91 Å
Volume 67.8 Å³ per formula unit, formation energy 89 kJ/mol

AuO2F6
Space group P-1 (No. 2), 9 atoms in the conventional cell
Cell: a = 4.910 Å, b = 4.933 Å, c = 5.036 Å, α = 88.43 °, β = 78.88 °, γ = 77.47 °
Au ×1 at 0.0000 0.0000 0.0000; neighbours 6 F at 1.89 Å
O ×2 at 0.4207 0.4658 0.4496; neighbours 1 O at 1.12 Å
F ×2 at 0.9500 0.6982 0.8050; neighbours 1 Au at 1.89 Å
F ×2 at 0.2311 0.0902 0.6778; neighbours 1 Au at 1.89 Å
F ×2 at 0.6709 0.2294 0.9060; neighbours 1 Au at 1.89 Å
Volume 116.8 Å³ per formula unit, formation energy -509 kJ/mol